# Crystal structures (calculated, machine-learned potential, ±0.05 eV per atom)

### La2CdTl
Space group Fm-3m (No. 225), 16 atoms in the conventional cell
Cell: a = 7.829 Å
La ×8 at 0.2500 0.2500 0.7500; neighbours 4 Cd at 3.39 Å, 4 Tl at 3.39 Å, 6 La at 3.91 Å
Tl ×4 at 0.5000 0.5000 0.5000; neighbours 8 La at 3.39 Å
Cd ×4 at 0.0000 0.0000 0.0000; neighbours 8 La at 3.39 Å
Volume 120.0 Å³ per formula unit, formation energy -1.87 eV per formula unit

### Na3MgYSiS2O12
Space group Cc (No. 9), 240 atoms in the conventional cell
Cell: a = 15.745 Å, b = 9.018 Å, c = 22.223 Å, β = 91.04 °
Na ×4 at 0.5061 0.1281 0.7457; neighbours 7 O at 2.34–3.02 Å
Na ×4 at 0.8282 0.2050 0.7831; neighbours 6 O at 2.35–2.86 Å
Na ×4 at 0.6775 0.6566 0.4114; neighbours 7 O at 2.34–2.68 Å
Na ×4 at 0.9740 0.6873 0.4272; neighbours 7 O at 2.34–2.82 Å
Na ×4 at 0.8487 0.1399 0.0698; neighbours 7 O at 2.30–2.66 Å
Na ×4 at 0.5080 0.1604 0.1099; neighbours 7 O at 2.25–2.95 Å
Na ×4 at 0.5022 0.4990 0.5034; neighbours 6 O at 2.35–2.63 Å
Na ×4 at 0.6642 0.9933 0.1732; neighbours 6 O at 2.35–2.72 Å
Na ×4 at 0.8358 0.5119 0.8389; neighbours 6 O at 2.32–2.96 Å
Y ×4 at 0.9929 0.0002 0.3508; neighbours 6 O at 2.06–2.39 Å
Y ×4 at 0.6692 0.9857 0.0204; neighbours 6 O at 2.11–2.39 Å
Y ×4 at 0.8338 0.5076 0.6841; neighbours 6 O at 2.09–2.34 Å
Mg ×4 at 0.5052 0.5084 0.6478; neighbours 6 O at 1.98–2.41 Å
Mg ×4 at 0.6669 0.0111 0.3158; neighbours 6 O at 1.98–2.34 Å
Mg ×4 at 0.8333 0.4794 0.9831; neighbours 6 O at 1.97–2.35 Å
Si ×4 at 0.5027 0.8042 0.7510; neighbours 4 O at 1.61–1.68 Å
Si ×4 at 0.8141 0.8531 0.4193; neighbours 4 O at 1.61–1.64 Å
Si ×4 at 0.9860 0.3358 0.0868; neighbours 4 O at 1.62–1.64 Å
S ×4 at 0.8448 0.8703 0.7370; neighbours 4 O at 1.46–1.49 Å
S ×4 at 0.6482 0.3532 0.7548; neighbours 4 O at 1.45–1.48 Å
S ×4 at 0.6709 0.3096 0.4156; neighbours 4 O at 1.45–1.49 Å
S ×4 at 0.5159 0.8619 0.4109; neighbours 4 O at 1.46–1.48 Å
S ×4 at 0.8383 0.7861 0.0776; neighbours 4 O at 1.45–1.48 Å
S ×4 at 0.6780 0.3535 0.0761; neighbours 4 O at 1.46–1.49 Å
O ×4 at 0.5007 0.6971 0.6928; neighbours 1 Si at 1.61 Å, 1 Mg at 1.98 Å, 1 Na at 2.25 Å
O ×4 at 0.8820 0.9127 0.6800; neighbours 1 S at 1.46 Å, 1 Mg at 2.25 Å, 1 Na at 2.54 Å
O ×4 at 0.5930 0.4108 0.7074; neighbours 1 S at 1.45 Å, 1 Mg at 2.09 Å, 1 Na at 3.02 Å
O ×4 at 0.9872 0.7929 0.3120; neighbours 1 Si at 1.64 Å, 1 Y at 2.06 Å, 2 Na at 2.57–2.74 Å
O ×4 at 0.6159 0.6049 0.3144; neighbours 1 S at 1.48 Å, 1 Y at 2.31 Å, 1 Na at 2.39 Å
O ×4 at 0.9121 0.1265 0.2849; neighbours 1 S at 1.49 Å, 1 Y at 2.24 Å, 1 Na at 2.81 Å
O ×4 at 0.6684 0.2109 0.3641; neighbours 1 S at 1.45 Å, 1 Mg at 2.10 Å
O ×4 at 0.5504 0.9042 0.3526; neighbours 1 S at 1.46 Å, 1 Mg at 2.24 Å, 1 Na at 2.48 Å
O ×4 at 0.7513 0.8951 0.3632; neighbours 1 Si at 1.62 Å, 1 Mg at 1.98 Å, 2 Na at 2.35–2.68 Å
O ×4 at 0.6655 0.7744 0.9719; neighbours 1 S at 1.47 Å, 1 Y at 2.19 Å
O ×4 at 0.7722 0.0996 0.9822; neighbours 1 Si at 1.61 Å, 1 Y at 2.11 Å, 1 Na at 2.30 Å
O ×4 at 0.5674 0.0689 0.9592; neighbours 1 S at 1.47 Å, 1 Y at 2.22 Å, 1 Na at 2.82 Å
O ×4 at 0.8276 0.6887 0.0260; neighbours 1 S at 1.45 Å, 1 Mg at 2.12 Å
O ×4 at 0.7114 0.3978 0.0176; neighbours 1 S at 1.47 Å, 1 Mg at 2.21 Å, 1 Na at 2.46 Å
O ×4 at 0.9229 0.3778 0.0301; neighbours 1 Si at 1.63 Å, 1 Mg at 1.97 Å, 2 Na at 2.51–2.60 Å
O ×4 at 0.8460 0.3013 0.6331; neighbours 1 S at 1.47 Å, 1 Y at 2.19 Å, 1 Na at 2.63 Å
O ×4 at 0.9413 0.6086 0.6490; neighbours 1 Si at 1.64 Å, 1 Y at 2.09 Å, 2 Na at 2.37–2.79 Å
O ×4 at 0.7227 0.5658 0.6240; neighbours 1 S at 1.46 Å, 1 Y at 2.24 Å
O ×4 at 0.9153 0.1231 0.5723; neighbours 1 S at 1.47 Å, 3 Na at 2.35–2.59 Å, 1 Mg at 2.41 Å
O ×4 at 0.9978 0.8424 0.5879; neighbours 1 Si at 1.62 Å, 1 Mg at 2.00 Å, 2 Na at 2.35–2.38 Å
O ×4 at 0.5864 0.6176 0.5782; neighbours 1 S at 1.47 Å, 1 Mg at 2.25 Å, 2 Na at 2.36–2.46 Å
O ×4 at 0.5952 0.4091 0.4156; neighbours 1 S at 1.49 Å, 1 Y at 2.29 Å, 3 Na at 2.58–2.78 Å
O ×4 at 0.5217 0.6995 0.4190; neighbours 1 S at 1.48 Å, 1 Y at 2.39 Å, 2 Na at 2.49–2.63 Å
O ×4 at 0.9092 0.9269 0.4184; neighbours 1 Si at 1.64 Å, 1 Y at 2.12 Å, 2 Na at 2.40–2.46 Å
O ×4 at 0.5860 0.0899 0.2531; neighbours 1 Si at 1.62 Å, 1 Mg at 2.00 Å, 2 Na at 2.34 Å
O ×4 at 0.6521 0.8093 0.2505; neighbours 1 S at 1.47 Å, 1 Mg at 2.34 Å, 3 Na at 2.37–2.86 Å
O ×4 at 0.7753 0.0281 0.2512; neighbours 1 S at 1.47 Å, 1 Mg at 2.26 Å, 2 Na at 2.37–2.46 Å
O ×4 at 0.7649 0.8864 0.0851; neighbours 1 S at 1.48 Å, 1 Y at 2.25 Å, 2 Na at 2.66–2.72 Å
O ×4 at 0.6909 0.1917 0.0866; neighbours 1 S at 1.49 Å, 1 Y at 2.39 Å, 3 Na at 2.56–2.95 Å
O ×4 at 0.5737 0.9345 0.0861; neighbours 1 Si at 1.64 Å, 1 Y at 2.16 Å, 2 Na at 2.35–2.44 Å
O ×4 at 0.7467 0.5964 0.9154; neighbours 1 S at 1.46 Å, 1 Mg at 2.27 Å, 2 Na at 2.35–2.53 Å
O ×4 at 0.8262 0.3279 0.9162; neighbours 1 Si at 1.64 Å, 1 Mg at 2.02 Å, 3 Na at 2.34–2.40 Å
O ×4 at 0.9283 0.5864 0.9154; neighbours 1 S at 1.46 Å, 2 Na at 2.32–2.58 Å, 1 Mg at 2.35 Å
O ×4 at 0.9167 0.4147 0.7525; neighbours 1 Si at 1.68 Å, 1 Y at 2.16 Å, 3 Na at 2.39–2.48 Å
O ×4 at 0.8115 0.7179 0.7365; neighbours 1 S at 1.47 Å, 1 Y at 2.26 Å, 1 Na at 2.96 Å
O ×4 at 0.7360 0.4111 0.7517; neighbours 1 S at 1.48 Å, 1 Y at 2.34 Å, 2 Na at 2.45–2.63 Å
Volume 262.9 Å³ per formula unit, formation energy -49.92 eV per formula unit

### Ni5LaH7
Space group P6_3mc (No. 186), 26 atoms in the conventional cell
Cell: a = 5.349 Å, c = 8.607 Å
La ×2 at 0.0000 0.0000 0.9797; neighbours 12 H at 2.53–2.70 Å
Ni ×6 at 0.5008 0.0016 0.7481; neighbours 4 H at 1.63–1.66 Å
Ni ×2 at 0.6667 0.3333 0.9958; neighbours 4 H at 1.61–1.66 Å
Ni ×2 at 0.6667 0.3333 0.5153; neighbours 3 H at 1.63 Å
H ×6 at 0.4954 0.9909 0.9410; neighbours 3 Ni at 1.63–1.66 Å, 2 La at 2.70 Å
H ×2 at 0.6667 0.3333 0.1827; neighbours 4 Ni at 1.61–1.65 Å
H ×6 at 0.8494 0.6987 0.7247; neighbours 2 Ni at 1.63 Å, 2 La at 2.53–2.60 Å
Volume 106.7 Å³ per formula unit, formation energy -3.02 eV per formula unit